# Relaxed crystal structure (computed, ±0.03 eV/atom)

### Cs3PSe2O12
Space group C2/c (No. 15), 72 atoms in the conventional cell
Cell: a = 21.878 Å, b = 8.225 Å, c = 7.922 Å, β = 100.52 °
Cs ×8 at 0.6611 0.1306 0.0881; neighbours 12 O at 3.05–3.92 Å
Cs ×4 at 0.0000 0.8730 0.2500; neighbours 12 O at 3.09–3.61 Å
P ×4 at 0.5000 0.8690 0.2500; neighbours 4 O at 1.52 Å
Se ×8 at 0.8386 0.1369 0.4185; neighbours 4 O at 1.61–1.69 Å
O ×8 at 0.8019 0.2231 0.2374; neighbours 1 Se at 1.67 Å, 3 Cs at 3.08–3.66 Å
O ×8 at 0.8848 0.9915 0.3909; neighbours 1 Se at 1.61 Å, 3 Cs at 3.09–3.61 Å
O ×8 at 0.8682 0.2690 0.5596; neighbours 1 Se at 1.61 Å, 3 Cs at 3.09–3.22 Å
O ×8 at 0.7684 0.0657 0.4446; neighbours 1 Se at 1.69 Å, 3 Cs at 3.22–3.92 Å
O ×8 at 0.5481 0.9916 0.2128; neighbours 1 P at 1.52 Å, 3 Cs at 3.05–3.64 Å
O ×8 at 0.5235 0.7439 0.3894; neighbours 1 P at 1.53 Å, 3 Cs at 3.14–3.30 Å
Volume 350.4 Å³ per formula unit, formation energy -1.221 eV/atom


# Relaxed crystal structures (±0.03 eV per atom)

### CsSmP4O12
Space group P2_1/c (No. 14), 72 atoms in the conventional cell
Cell: a = 10.341 Å, b = 8.955 Å, c = 12.906 Å, β = 123.98 °
Cs ×4 at 0.2766 0.0644 0.9582; neighbours 14 O at 3.05–3.90 Å
Sm ×4 at 0.1830 0.7732 0.6813; neighbours 8 O at 2.35–2.46 Å
P ×4 at 0.1149 0.4059 0.7591; neighbours 4 O at 1.48–1.60 Å
P ×4 at 0.4702 0.0279 0.7156; neighbours 4 O at 1.48–1.60 Å
P ×4 at 0.1748 0.1747 0.6340; neighbours 4 O at 1.48–1.61 Å
P ×4 at 0.3020 0.8949 0.4746; neighbours 4 O at 1.48–1.60 Å
O ×4 at 0.6265 0.0961 0.7963; neighbours 1 P at 1.48 Å, 1 Sm at 2.42 Å, 1 Cs at 3.09 Å
O ×4 at 0.2234 0.2932 0.7434; neighbours 2 P at 1.60 Å, 1 Cs at 3.24 Å
O ×4 at 0.3414 0.1574 0.6535; neighbours 2 P at 1.60 Å, 1 Cs at 3.34 Å
O ×4 at 0.4590 0.9569 0.5968; neighbours 2 P at 1.60 Å
O ×4 at 0.2358 0.4497 0.9015; neighbours 2 P at 1.59 Å, 1 Cs at 3.50 Å
O ×4 at 0.4240 0.9174 0.7755; neighbours 1 P at 1.49 Å, 1 Sm at 2.44 Å, 2 Cs at 3.09–3.69 Å
O ×4 at 0.3398 0.7919 0.4049; neighbours 1 P at 1.48 Å, 1 Sm at 2.46 Å, 2 Cs at 3.40–3.90 Å
O ×4 at 0.0768 0.5378 0.6774; neighbours 1 P at 1.48 Å, 1 Sm at 2.36 Å, 1 Cs at 3.05 Å
O ×4 at 0.9847 0.3201 0.7470; neighbours 1 P at 1.48 Å, 1 Sm at 2.42 Å, 2 Cs at 3.33–3.55 Å
O ×4 at 0.2005 0.8392 0.5135; neighbours 1 P at 1.48 Å, 1 Sm at 2.35 Å, 1 Cs at 3.85 Å
O ×4 at 0.0716 0.2465 0.5106; neighbours 1 P at 1.48 Å, 1 Sm at 2.41 Å, 1 Cs at 3.07 Å
O ×4 at 0.1289 0.0342 0.6658; neighbours 1 P at 1.48 Å, 1 Sm at 2.39 Å, 1 Cs at 3.19 Å
Volume 247.8 Å³ per formula unit, formation energy -50.23 eV per formula unit

---

### CsSmP4O12
Space group Cc (No. 9), 216 atoms in the conventional cell
Cell: a = 15.092 Å, b = 21.348 Å, c = 13.063 Å, β = 125.27 °
Cs ×4 at 0.3843 0.3819 0.0050; neighbours 12 O at 3.09–3.62 Å
Cs ×4 at 0.9961 0.4989 0.7610; neighbours 12 O at 3.08–3.62 Å
Cs ×4 at 0.4876 0.2511 0.7337; neighbours 12 O at 3.08–3.63 Å
Sm ×4 at 0.7492 0.3755 0.2517; neighbours 8 O at 2.37–2.48 Å
Sm ×4 at 0.8133 0.0623 0.1255; neighbours 8 O at 2.39–2.45 Å
Sm ×4 at 0.4361 0.1885 0.3729; neighbours 8 O at 2.38–2.45 Å
P ×4 at 0.5837 0.4104 0.9145; neighbours 4 O at 1.48–1.61 Å
P ×4 at 0.9190 0.3399 0.5853; neighbours 4 O at 1.47–1.63 Å
P ×4 at 0.2147 0.2927 0.6813; neighbours 4 O at 1.48–1.61 Å
P ×4 at 0.7833 0.4565 0.8191; neighbours 4 O at 1.47–1.61 Å
P ×4 at 0.5827 0.4970 0.2588; neighbours 4 O at 1.47–1.61 Å
P ×4 at 0.5447 0.1297 0.9936; neighbours 4 O at 1.48–1.61 Å
P ×4 at 0.5735 0.2536 0.2416; neighbours 4 O at 1.48–1.62 Å
P ×4 at 0.3005 0.1201 0.5072; neighbours 4 O at 1.48–1.61 Å
P ×4 at 0.2027 0.2897 0.1728; neighbours 4 O at 1.47–1.62 Å
P ×4 at 0.6718 0.0867 0.5784; neighbours 4 O at 1.48–1.61 Å
P ×4 at 0.8428 0.1632 0.9211; neighbours 4 O at 1.47–1.61 Å
P ×4 at 0.2803 0.4603 0.3264; neighbours 4 O at 1.48–1.61 Å
O ×4 at 0.4770 0.3895 0.8042; neighbours 1 P at 1.48 Å, 1 Sm at 2.44 Å, 2 Cs at 3.13–3.62 Å
O ×4 at 0.9257 0.3606 0.6972; neighbours 1 P at 1.47 Å, 1 Sm at 2.44 Å, 1 Cs at 3.08 Å
O ×4 at 0.2861 0.3482 0.7221; neighbours 1 P at 1.48 Å, 1 Sm at 2.45 Å, 2 Cs at 3.17–3.61 Å
O ×4 at 0.8182 0.4017 0.7827; neighbours 1 P at 1.47 Å, 1 Sm at 2.42 Å, 1 Cs at 3.53 Å
O ×4 at 0.6279 0.4336 0.2786; neighbours 1 P at 1.47 Å, 1 Sm at 2.40 Å, 1 Cs at 3.51 Å
O ×4 at 0.4471 0.1418 0.8661; neighbours 1 P at 1.48 Å, 1 Sm at 2.48 Å, 2 Cs at 3.17–3.59 Å
O ×4 at 0.5960 0.3162 0.2138; neighbours 1 P at 1.48 Å, 1 Sm at 2.42 Å, 1 Cs at 3.09 Å
O ×4 at 0.3287 0.1079 0.6341; neighbours 1 P at 1.48 Å, 1 Sm at 2.46 Å, 2 Cs at 3.12–3.63 Å
O ×4 at 0.0836 0.2834 0.0875; neighbours 1 P at 1.47 Å, 1 Sm at 2.44 Å, 1 Cs at 3.08 Å
O ×4 at 0.7396 0.0435 0.5625; neighbours 1 P at 1.48 Å, 1 Sm at 2.44 Å, 2 Cs at 3.13–3.62 Å
O ×4 at 0.9251 0.2077 0.9395; neighbours 1 P at 1.47 Å, 1 Sm at 2.42 Å, 1 Cs at 3.50 Å
O ×4 at 0.2469 0.4691 0.4120; neighbours 1 P at 1.48 Å, 1 Sm at 2.45 Å, 2 Cs at 3.17–3.60 Å
O ×4 at 0.6722 0.3684 0.9136; neighbours 2 P at 1.60 Å, 1 Cs at 3.46 Å
O ×4 at 0.0103 0.3813 0.5870; neighbours 2 P at 1.60–1.63 Å, 1 Cs at 3.47 Å
O ×4 at 0.1664 0.2935 0.7634; neighbours 2 P at 1.61 Å, 1 Cs at 3.51 Å
O ×4 at 0.6533 0.4554 0.7382; neighbours 2 P at 1.60 Å
O ×4 at 0.1078 0.0205 0.3903; neighbours 2 P at 1.59–1.61 Å
O ×4 at 0.6095 0.1953 0.0414; neighbours 2 P at 1.60 Å, 1 Cs at 3.52 Å
O ×4 at 0.4675 0.2296 0.1091; neighbours 2 P at 1.60 Å, 1 Cs at 3.47 Å
O ×4 at 0.3171 0.0547 0.4596; neighbours 2 P at 1.61 Å, 1 Cs at 3.45 Å
O ×4 at 0.2256 0.3149 0.3029; neighbours 2 P at 1.61 Å, 1 Cs at 3.46 Å
O ×4 at 0.7381 0.1514 0.6270; neighbours 2 P at 1.61 Å, 1 Cs at 3.46 Å
O ×4 at 0.8600 0.0983 0.8717; neighbours 2 P at 1.59–1.61 Å
O ×4 at 0.1727 0.4365 0.1958; neighbours 2 P at 1.60 Å, 1 Cs at 3.52 Å
O ×4 at 0.6062 0.4080 0.0411; neighbours 1 P at 1.48 Å, 1 Sm at 2.42 Å, 1 Cs at 3.15 Å
O ×4 at 0.8171 0.3416 0.4576; neighbours 1 P at 1.48 Å, 1 Sm at 2.37 Å
O ×4 at 0.2575 0.2295 0.6850; neighbours 1 P at 1.48 Å, 1 Sm at 2.44 Å, 1 Cs at 3.18 Å
O ×4 at 0.3215 0.0203 0.8159; neighbours 1 P at 1.49 Å, 1 Sm at 2.40 Å, 1 Cs at 3.14 Å
O ×4 at 0.9661 0.0082 0.1575; neighbours 1 P at 1.49 Å, 1 Sm at 2.39 Å, 1 Cs at 3.15 Å
O ×4 at 0.6207 0.0787 0.0149; neighbours 1 P at 1.49 Å, 1 Sm at 2.41 Å, 1 Cs at 3.20 Å
O ×4 at 0.5585 0.2420 0.3421; neighbours 1 P at 1.48 Å, 1 Sm at 2.39 Å
O ×4 at 0.3555 0.1713 0.4870; neighbours 1 P at 1.48 Å, 1 Sm at 2.44 Å, 1 Cs at 3.14 Å
O ×4 at 0.2780 0.2378 0.1995; neighbours 1 P at 1.48 Å, 1 Sm at 2.38 Å
O ×4 at 0.5575 0.0986 0.4723; neighbours 1 P at 1.48 Å, 1 Sm at 2.45 Å, 1 Cs at 3.14 Å
O ×4 at 0.8327 0.1500 0.0259; neighbours 1 P at 1.49 Å, 1 Sm at 2.39 Å, 1 Cs at 3.16 Å
O ×4 at 0.8288 0.0134 0.3014; neighbours 1 P at 1.49 Å, 1 Sm at 2.41 Å, 1 Cs at 3.19 Å
Volume 286.3 Å³ per formula unit, formation energy -50.06 eV per formula unit